Lowest-energy products of mixtures of solids, 0 K (computed)

UF6 + Cd -> CdF2 + UF4
Formation energies (kJ/mol): UF6 -2235; Cd 0; CdF2 -705; UF4 -1921.
ΔE = 1×(-705) + 1×(-1921) − 1×(-2235) − 1×(0) = -391 ± 15 kJ/mol

ZnCl2 + WCl6: no products of lower energy found

CeO2 + Pb: no products of lower energy found

4 PdS + 2 Ti -> Pd4S + Ti2S3
Formation energies (kJ/mol): PdS -85; Ti 0; Pd4S -103; Ti2S3 -762.
ΔE = 1×(-103) + 1×(-762) − 4×(-85) − 2×(0) = -525 ± 30 kJ/mol


Ca3N2 + Si3N4 = 3 CaSiN2
Formation energies (eV): Ca3N2 −4.22; Si3N4 −8.75; CaSiN2 −5.48.
ΔE = 3×(−5.48) − 1×(−4.22) − 1×(−8.75) = −3.47 ± 0.4 eV

CeI3 + 2 RbI = Rb2CeI5
Formation energies (eV): CeI3 −6.807; RbI −3.456; Rb2CeI5 −13.983.
ΔE = 1×(−13.983) − 1×(−6.807) − 2×(−3.456) ≈ −0.26 ± 0.06 eV

2 SmI3 + 3 Sr = 2 Sm + 3 SrI2
Formation energies (eV): SmI3 −6.079; Sr 0.000; Sm 0.000; SrI2 −5.885.
ΔE = 2×(0.000) + 3×(−5.885) − 2×(−6.079) − 3×(0.000) ≈ −5.50 ± 0.2 eV

LaBr3 + BiBr3: no products of lower energy found

CeCl3 + PCl5: no products of lower energy found

3 CuO + 2 Eu = 3 Cu + Eu2O3
Formation energies (eV): CuO −1.61; Eu 0.00; Cu 0.00; Eu2O3 −17.28.
ΔE = 3×(0.00) + 1×(−17.28) − 3×(−1.61) − 2×(0.00) = −12.45 ± 0.16 eV


2 TlCl3 + 3 Mn -> 2 Tl + 3 MnCl2
Formation energies (eV): TlCl3 -3.2459; Mn 0.0000; Tl 0.0000; MnCl2 -5.1225.
ΔE = 2×(0.0000) + 3×(-5.1225) − 2×(-3.2459) − 3×(0.0000) ≈ -8.88 ± 0.2 eV

ScN + Sr3N2: no products of lower energy found

LuCl3 + SiCl4: no products of lower energy found

3 SnBr2 + 2 Tm -> 3 Sn + 2 TmBr3
Formation energies (eV): SnBr2 -2.507; Tm 0.000; Sn 0.000; TmBr3 -8.069.
ΔE = 3×(0.000) + 2×(-8.069) − 3×(-2.507) − 2×(0.000) ≈ -8.62 ± 0.2 eV

3 Lu2O3 + 5 Sb2O3 -> 2 Lu3Sb5O12
Formation energies (eV): Lu2O3 -19.87; Sb2O3 -7.41; Lu3Sb5O12 -49.69.
ΔE = 2×(-49.69) − 3×(-19.87) − 5×(-7.41) = -2.72 ± 0.7 eV

TcI4 + CeI3: no products of lower energy found

HgF2 + Xe: no products of lower energy found

5 WO2 + 10 Rb2O -> 4 Rb + W + 4 Rb4WO5
Formation energies (eV): WO2 -6.1489; Rb2O -3.3577; Rb 0.0000; W 0.0000; Rb4WO5 -20.7799.
ΔE = 4×(0.0000) + 1×(0.0000) + 4×(-20.7799) − 5×(-6.1489) − 10×(-3.3577) ≈ -18.80 ± 0.8 eV

Cs2S + Mn: no products of lower energy found

PbBr2 + Rh: no products of lower energy found


HfBr4 + PBr3: no products of lower energy found
2 TlBr3 + 3 Ca ⟶ 2 Tl + 3 CaBr2   -1611 ± 20 kJ/mol
PtCl2 + RhCl3: no products of lower energy found
RuF4 + SbF3 ⟶ RuF3 + SbF4   -71 ± 6 kJ/mol
XeF4 + PrF3: no products of lower energy found
GdCl3 + CrCl3: no products of lower energy found